Crystal structures (computed, from a machine-learned potential, ±0.05 eV/atom)

Be5Au
Space group F-43m (No. 216), 24 atoms in the conventional cell
Cell: a = 6.078 Å
Be ×16 at 0.1253 0.6253 0.3747; neighbours 6 Be at 2.14 Å, 3 Au at 2.52 Å
Be ×4 at 0.0000 0.5000 0.0000; neighbours 4 Au at 2.63 Å
Au ×4 at 0.2500 0.2500 0.2500; neighbours 16 Be at 2.52–2.63 Å
Volume 56.1 Å³ per formula unit, formation energy -0.088 eV/atom
Same arrangement of atoms: Be5Pd

Be2CoAu
Space group Fm-3m (No. 225), 16 atoms in the conventional cell
Cell: a = 5.509 Å
Be ×8 at 0.2500 0.2500 0.7500; neighbours 4 Co at 2.39 Å, 4 Au at 2.39 Å
Co ×4 at 0.0000 0.5000 0.5000; neighbours 8 Be at 2.39 Å, 6 Au at 2.75 Å
Au ×4 at 0.0000 0.5000 0.0000; neighbours 8 Be at 2.39 Å, 6 Co at 2.75 Å
Volume 41.8 Å³ per formula unit, formation energy -0.219 eV/atom
Same arrangement of atoms: YbDyCd2, Mg2YSc, Mg2TmSc, CeEuZn2

BeHfAu2
Space group R3m (No. 160), 12 atoms in the conventional cell
Cell: a = 4.260 Å, c = 12.552 Å
Hf ×3 at 0.3333 0.6667 0.4278; neighbours 8 Au at 2.76–2.90 Å, 3 Be at 2.83 Å, 6 Hf at 4.26 Å
Be ×3 at 0.0000 0.0000 0.2054; neighbours 7 Au at 2.46–2.89 Å, 3 Hf at 2.83 Å
Au ×3 at 0.3333 0.6667 0.2079; neighbours 3 Be at 2.46 Å, 4 Hf at 2.76–2.84 Å, 3 Au at 2.87 Å
Au ×3 at 0.6667 0.3333 0.3256; neighbours 4 Be at 2.67–2.89 Å, 4 Hf at 2.77–2.90 Å, 3 Au at 2.87 Å
Volume 65.7 Å³ per formula unit, formation energy -0.310 eV/atom

Be2IrAu
Space group C2/m (No. 12), 8 atoms in the conventional cell
Cell: a = 7.554 Å, b = 2.909 Å, c = 4.670 Å, β = 106.30 °
Be ×4 at 0.2434 0.5000 0.6966; neighbours 3 Ir at 2.32–2.37 Å, 2 Be at 2.37 Å, 3 Au at 2.52–2.62 Å
Ir ×2 at 0.5000 0.5000 0.5000; neighbours 6 Be at 2.32–2.37 Å, 4 Au at 2.75 Å, 2 Ir at 2.91 Å
Au ×2 at 0.0000 0.5000 0.0000; neighbours 6 Be at 2.52–2.62 Å, 4 Ir at 2.75 Å, 2 Au at 2.91 Å
Volume 49.3 Å³ per formula unit, formation energy -0.093 eV/atom